# Crystal structures (computed, ±1.2 kcal/mol per atom)

### ZrNbFe4
Space group F-43m (No. 216), 24 atoms in the conventional cell
Cell: a = 6.946 Å
Zr ×4 at 0.0000 0.0000 0.5000
Nb ×4 at 0.2500 0.7500 0.2500
Fe ×16 at 0.8753 0.8753 0.1247
Volume 83.8 Å³ per formula unit, formation energy -25 kcal/mol
Same arrangement of atoms: ErNi4Cd, ScNi4Sn, PrHoAl4, LaGdAl4

---

### Nd4Fe
Space group P-1 (No. 2), 10 atoms in the conventional cell
Cell: a = 6.547 Å, b = 7.159 Å, c = 7.178 Å, α = 63.77 °, β = 71.99 °, γ = 81.69 °
Nd ×2 at 0.1715 0.1554 0.0640
Nd ×2 at 0.6875 0.3205 0.9348
Nd ×2 at 0.2586 0.1379 0.5210
Nd ×2 at 0.2443 0.5993 0.6007
Fe ×2 at 0.5117 0.0962 0.7618
Volume 143.5 Å³ per formula unit, formation energy 11 kcal/mol

* * *

### NdFe2
Space group Fd-3m (No. 227), 24 atoms in the conventional cell, origin choice 2
Cell: a = 7.410 Å
Nd ×8 at 0.6250 0.6250 0.6250
Fe ×16 at 0.2500 0.0000 0.2500
Volume 50.9 Å³ per formula unit, formation energy 1 kcal/mol
Same arrangement of atoms: LaNi2, LuFe2, NbFe2, PuZn2

---

### Nd3Fe29
Space group C2/m (No. 12), 64 atoms in the conventional cell
Cell: a = 9.713 Å, b = 8.547 Å, c = 10.561 Å, β = 96.65 °
Nd ×4 at 0.8122 0.0000 0.9024
Nd ×2 at 0.5000 0.5000 0.5000
Fe ×4 at 0.7500 0.7500 0.5000
Fe ×8 at 0.5652 0.2476 0.9051
Fe ×2 at 0.5000 0.0000 0.0000
Fe ×4 at 0.2921 0.0000 0.6396
Fe ×4 at 0.5203 0.0000 0.7534
Fe ×8 at 0.5914 0.7209 0.3030
Fe ×8 at 0.6849 0.8550 0.1263
Fe ×4 at 0.5000 0.1405 0.5000
Fe ×4 at 0.2787 0.0000 0.3920
Fe ×8 at 0.3453 0.7523 0.3023
Fe ×4 at 0.9075 0.0000 0.2092
Volume 435.4 Å³ per formula unit, formation energy 31 kcal/mol

---

### NiNd2FeO6
Space group P2_1/c (No. 14), 20 atoms in the conventional cell
Cell: a = 5.363 Å, b = 5.544 Å, c = 9.301 Å, β = 125.06 °
Nd ×4 at 0.7376 0.9443 0.7498
Fe ×2 at 0.0000 0.0000 0.5000
Ni ×2 at 0.5000 0.0000 0.0000
O ×4 at 0.8342 0.5212 0.7500
O ×4 at 0.6606 0.7017 0.9557
O ×4 at 0.7524 0.2959 0.4555
Volume 113.2 Å³ per formula unit, formation energy −612 kcal/mol

---

### NdFeO3
Space group Pmc2_1 (No. 26), 20 atoms in the conventional cell
Cell: a = 3.074 Å, b = 12.651 Å, c = 6.979 Å
Nd ×2 at 0.5000 0.4897 0.8437
Nd ×2 at 0.5000 0.9765 0.6472
Fe ×2 at 0.0000 0.2632 0.5643
Fe ×2 at 0.5000 0.7656 0.4255
O ×2 at 0.0000 0.1714 0.0623
O ×2 at 0.5000 0.1667 0.6817
O ×2 at 0.0000 0.6685 0.3226
O ×2 at 0.0000 0.5207 0.6049
O ×2 at 0.0000 0.9734 0.8974
O ×2 at 0.5000 0.3298 0.4504
Volume 67.8 Å³ per formula unit, formation energy −284 kcal/mol

---

### Nd4FeS6O
Space group P6_3mc (No. 186), 24 atoms in the conventional cell
Cell: a = 9.189 Å, c = 6.630 Å
Nd ×6 at 0.1971 0.3943 0.8306
Nd ×2 at 0.6667 0.3333 0.7977
Fe ×2 at 0.0000 0.0000 0.9990
S ×6 at 0.8765 0.7529 0.7317
S ×6 at 0.4702 0.9403 0.5522
O ×2 at 0.6667 0.3333 0.4523
Volume 242.4 Å³ per formula unit, formation energy −638 kcal/mol
Same arrangement of atoms: Nd4MnSe6O, La4MnSe6O, La4MnS6O, Sm4FeSe6O

---

### NdSmFe4O12
Space group Pm (No. 6), 18 atoms in the conventional cell
Cell: a = 5.198 Å, b = 7.375 Å, c = 5.224 Å, β = 90.01 °
Nd ×1 at 0.5068 0.0000 0.4682
Sm ×1 at 0.0068 0.5000 0.0360
Fe ×2 at 0.5041 0.7501 0.9938
Fe ×2 at 0.0038 0.7487 0.5076
O ×2 at 0.7788 0.7797 0.2184
O ×2 at 0.2152 0.2835 0.7852
O ×2 at 0.7158 0.2218 0.7153
O ×2 at 0.2774 0.7200 0.2795
O ×1 at 0.4398 0.0000 0.0001
O ×1 at 0.5615 0.5000 0.9961
O ×1 at 0.0559 0.0000 0.5080
O ×1 at 0.9387 0.5000 0.4918
Volume 200.3 Å³ per formula unit, formation energy −741 kcal/mol